## Crystal structure (computed, ±0.05 eV per atom)

Na4CrH8SO7
Space group P2_1/c (No. 14), 84 atoms in the conventional cell
Cell: a = 5.756 Å, b = 13.497 Å, c = 11.033 Å, β = 103.69 °
Na ×4 at 0.9844 0.6820 0.7340; neighbours 5 O at 2.26–2.55 Å, 1 S at 2.93 Å
Na ×4 at 0.7509 0.0565 0.5080; neighbours 6 O at 2.29–2.46 Å
Na ×4 at 0.7558 0.2990 0.5285; neighbours 5 O at 2.27–2.52 Å, 1 S at 2.98 Å
Na ×4 at 0.4904 0.7926 0.7187; neighbours 6 O at 2.31–2.47 Å
Cr ×4 at 0.7475 0.6853 0.9812; neighbours 6 O at 1.98–2.04 Å
H ×4 at 0.9177 0.3593 0.8419; neighbours 1 O at 0.96 Å
H ×4 at 0.7879 0.4664 0.6492; neighbours 1 O at 0.98 Å
H ×4 at 0.7570 0.9225 0.6731; neighbours 1 O at 0.96 Å
H ×4 at 0.8381 0.8506 0.8867; neighbours 1 O at 0.97 Å
H ×4 at 0.6759 0.6418 0.5412; neighbours 1 O at 0.96 Å
H ×4 at 0.7462 0.5441 0.8206; neighbours 1 O at 0.96 Å
H ×4 at 0.5758 0.1208 0.6877; neighbours 1 O at 0.96 Å
H ×4 at 0.5083 0.4639 0.6316; neighbours 1 O at 0.98 Å
S ×4 at 0.8879 0.0176 0.9110; neighbours 1 S at 2.13 Å, 2 Na at 2.93–2.98 Å
O ×4 at 0.9207 0.3096 0.9047; neighbours 1 H at 0.96 Å, 1 Cr at 2.02 Å, 4 Na at 2.35–2.46 Å
O ×4 at 0.8610 0.5777 0.8849; neighbours 1 H at 0.96 Å, 1 Cr at 2.00 Å, 3 Na at 2.29–2.44 Å
O ×4 at 0.8512 0.7809 0.8681; neighbours 1 H at 0.97 Å, 1 Cr at 1.98 Å, 3 Na at 2.26–2.33 Å
O ×4 at 0.6365 0.7041 0.5738; neighbours 1 H at 0.96 Å, 1 Cr at 2.00 Å, 3 Na at 2.27–2.36 Å
O ×4 at 0.6403 0.9099 0.5965; neighbours 1 H at 0.96 Å, 1 Cr at 2.01 Å, 3 Na at 2.32–2.37 Å
O ×4 at 0.6565 0.4298 0.6713; neighbours 2 H at 0.98 Å, 2 Na at 2.47–2.52 Å
O ×4 at 0.5870 0.1756 0.6335; neighbours 1 H at 0.96 Å, 1 Cr at 2.04 Å, 4 Na at 2.37–2.55 Å
Volume 208.2 Å³ per formula unit, formation energy -30.77 eV per formula unit

## Crystal structure (±0.03 eV per atom)

Na6Y4Ti4Si5S7O48
Space group P1 (No. 1), 222 atoms in the conventional cell
Cell: a = 8.771 Å, b = 15.199 Å, c = 22.242 Å, α = 90.21 °, β = 90.16 °, γ = 90.06 °
Na: neighbours 5 to 9 O at 2.21–2.99 Å
Y: neighbours 6 to 8 O at 2.06–3.16 Å
Ti: neighbours 6 O at 1.75–2.45 Å
Si: neighbours 4 O at 1.57–1.69 Å
S: neighbours 4 O at 1.44–1.50 Å
O: neighbours 0 to 1 S at 1.44–1.50 Å, 0 to 2 Y at 2.06–3.16 Å, 0 to 1 Ti at 1.75–2.45 Å, 0 to 1 Si at 1.57–1.69 Å, 0 to 2 Na at 2.21–2.99 Å
Volume 988.3 Å³ per formula unit, formation energy −193.02 eV per formula unit